# NiFe2Se4 polymorphs (calculated, ±5 kJ/mol)

a) C2/m, 118.5 Å³ per formula unit, relative energy 0.0 kJ/mol; a = 12.478 Å, b = 3.480 Å, c = 6.128 Å, β = 117.0 °
   Fe (0.257, 0.500, 0.804): 6 Se at 2.40–2.61 Å
   Ni (0.500, 0.000, 0.500): 6 Se at 2.44–2.49 Å
   Se (0.393, 0.000, 0.054): 3 Fe at 2.40–2.43 Å, 1 Ni at 2.44 Å
   Se (0.138, 0.000, 0.480): 2 Ni at 2.49 Å, 3 Fe at 2.55–2.61 Å
b) Cm, 117.9 Å³ per formula unit, relative energy 9.7 kJ/mol; a = 12.290 Å, b = 3.549 Å, c = 6.190 Å, β = 119.1 °
   Fe (0.501, 0.500, 1.000): 6 Se at 2.43–2.51 Å
   Fe (0.739, 0.000, 0.717): 6 Se at 2.37–2.50 Å
   Ni (0.761, 0.500, 0.283): 6 Se at 2.38–2.52 Å
   Se (0.620, 0.500, 0.456): 3 Fe at 2.37–2.47 Å, 1 Ni at 2.44 Å
   Se (0.880, 0.000, 0.551): 2 Ni at 2.38 Å, 2 Fe at 2.40–2.43 Å
   Se (0.863, 0.500, 0.024): 1 Ni at 2.47 Å, 4 Fe at 2.50 Å
   Se (0.636, 0.000, 0.970): 3 Fe at 2.45–2.49 Å, 2 Ni at 2.52 Å

# NiFeNbO4F2 polymorphs (±1.4 kcal/mol)

1) Pm, 114.0 Å³ per formula unit, relative energy 37.3 kcal/mol
   Nb: 6 O at 1.69–2.63 Å
   Fe: 2 to 5 O at 1.89–2.19 Å, 1 to 4 F at 1.97 Å
   Ni: 2 to 4 O at 1.94–2.05 Å, 1 to 4 F at 2.00–2.05 Å
   O: 0 to 2 Fe at 1.89–2.19 Å, 1 to 2 Nb at 1.69–2.63 Å, 0 to 3 Ni at 1.94–2.05 Å
   F: 0 to 3 Ni at 2.00–2.05 Å, 0 to 2 Fe at 1.97 Å

2) Pm, 99.2 Å³ per formula unit, relative energy 0.0 kcal/mol
   Nb: 6 O at 1.85–2.10 Å
   Fe: 3 to 6 O at 1.90–2.12 Å, 0 to 3 F at 2.01–2.09 Å
   Ni: 0 to 3 O at 2.00–2.03 Å, 3 to 6 F at 1.96–2.04 Å
   O: 1 to 2 Nb at 1.85–2.10 Å, 0 to 2 Ni at 2.00–2.03 Å, 0 to 2 Fe at 1.90–2.12 Å
   F: 0 to 2 Fe at 2.01–2.09 Å, 1 to 3 Ni at 1.96–2.04 Å

# NiFeO3 polymorphs (±7 meV/atom)

A) R-3, 47.0 Å³ per formula unit, energy above the lowest 1 meV/atom; a = 4.933 Å, c = 13.377 Å
   Fe (0.333, 0.667, 0.525): 6 O at 1.92–2.11 Å
   Ni (0.000, 0.000, 0.655): 6 O at 1.94–1.95 Å
   O (0.358, 0.326, 0.585): 2 Fe at 1.92–2.11 Å, 2 Ni at 1.94–1.95 Å

B) R3, 47.1 Å³ per formula unit, energy above the lowest 0 meV/atom; a = 4.945 Å, c = 13.334 Å
   Fe (0.333, 0.667, 0.527): 6 O at 1.92–2.10 Å
   Fe (0.667, 0.333, 0.476): 6 O at 1.92–2.11 Å
   Ni (0.000, 0.000, 0.347): 6 O at 1.97–2.01 Å
   Ni (0.000, 0.000, 0.656): 6 O at 1.90 Å
   O (0.685, 0.030, 0.584): 2 Ni at 1.90–2.01 Å, 2 Fe at 1.92–2.11 Å
   O (0.628, 0.663, 0.414): 2 Ni at 1.90–1.97 Å, 2 Fe at 1.92–2.10 Å